Relaxed crystal structures (calculated, from a machine-learned potential, ±0.7 kcal/mol per atom)

Na3Li3Fe2C2P2O14
Space group P1 (No. 1), 26 atoms in the conventional cell
Cell: a = 5.018 Å, b = 6.598 Å, c = 8.707 Å, α = 98.33 °, β = 90.66 °, γ = 92.03 °
Na ×1; neighbours 6 O at 2.20–2.80 Å
Na ×1; neighbours 7 O at 2.34–2.94 Å
Na ×1; neighbours 7 O at 2.30–2.87 Å
Li ×1; neighbours 4 O at 1.94–1.99 Å
Li ×1; neighbours 4 O at 1.96–2.00 Å
Li ×1; neighbours 4 O at 1.93–2.26 Å
Fe ×1; neighbours 5 O at 2.05–2.13 Å
Fe ×1; neighbours 6 O at 2.04–2.34 Å
P ×1; neighbours 4 O at 1.53–1.55 Å
P ×1; neighbours 4 O at 1.52–1.55 Å
C ×1; neighbours 3 O at 1.27–1.30 Å
C ×1; neighbours 3 O at 1.27–1.30 Å
O ×1; neighbours 1 C at 1.28 Å, 1 Li at 1.98 Å, 3 Na at 2.31–2.80 Å
O ×1; neighbours 1 C at 1.27 Å, 1 Li at 1.93 Å, 1 Na at 2.34 Å
O ×1; neighbours 1 C at 1.30 Å, 1 Fe at 2.05 Å, 2 Na at 2.47–2.56 Å
O ×1; neighbours 1 P at 1.54 Å, 1 Li at 1.96 Å, 1 Fe at 2.10 Å, 1 Na at 2.22 Å
O ×1; neighbours 1 P at 1.53 Å, 1 Fe at 2.06 Å, 2 Na at 2.44–2.94 Å
O ×1; neighbours 1 P at 1.55 Å, 1 Li at 1.94 Å, 1 Fe at 2.10 Å, 1 Na at 2.52 Å
O ×1; neighbours 1 P at 1.54 Å, 1 Li at 1.99 Å, 1 Fe at 2.13 Å, 1 Na at 2.46 Å
O ×1; neighbours 1 P at 1.54 Å, 1 Li at 1.99 Å, 1 Fe at 2.13 Å, 1 Na at 2.37 Å
O ×1; neighbours 1 P at 1.55 Å, 1 Li at 1.96 Å, 1 Fe at 2.05 Å, 1 Na at 2.43 Å
O ×1; neighbours 1 P at 1.52 Å, 1 Fe at 2.04 Å, 2 Na at 2.43–2.87 Å
O ×1; neighbours 1 P at 1.55 Å, 2 Li at 2.00 Å, 1 Fe at 2.11 Å
O ×1; neighbours 1 C at 1.30 Å, 1 Fe at 2.16 Å, 1 Li at 2.26 Å, 2 Na at 2.34–2.57 Å
O ×1; neighbours 1 C at 1.27 Å, 2 Na at 2.20–2.30 Å, 1 Fe at 2.34 Å
O ×1; neighbours 1 C at 1.29 Å, 2 Li at 1.95 Å, 1 Na at 2.37 Å
Volume 285.0 Å³ per formula unit, formation energy -1318 kcal/mol

---

Li6NiFeC2P2O14
Space group Pm (No. 6), 26 atoms in the conventional cell
Cell: a = 4.895 Å, b = 6.320 Å, c = 8.353 Å, β = 96.16 °
Li ×1; neighbours 4 O at 1.86–2.08 Å
Li ×2; neighbours 5 O at 2.08–2.17 Å
Li ×2; neighbours 5 O at 2.12–2.21 Å
Li ×1; neighbours 4 O at 1.87–2.09 Å
Fe ×1; neighbours 6 O at 2.00–2.25 Å
Ni ×1; neighbours 6 O at 1.99–2.21 Å
P ×1; neighbours 4 O at 1.52–1.55 Å
P ×1; neighbours 4 O at 1.52–1.54 Å
C ×1; neighbours 3 O at 1.28–1.29 Å
C ×1; neighbours 3 O at 1.28–1.29 Å
O ×1; neighbours 1 C at 1.28 Å, 1 Li at 1.87 Å, 1 Ni at 2.21 Å
O ×1; neighbours 1 C at 1.28 Å, 3 Li at 1.96–2.08 Å
O ×1; neighbours 1 C at 1.29 Å, 1 Ni at 2.10 Å, 2 Li at 2.17 Å
O ×2; neighbours 1 P at 1.54 Å, 1 Ni at 1.99 Å, 2 Li at 2.08–2.10 Å
O ×1; neighbours 1 P at 1.52 Å, 1 Ni at 2.04 Å, 2 Li at 2.14 Å
O ×1; neighbours 1 P at 1.55 Å, 1 Fe at 2.12 Å, 2 Li at 2.14 Å
O ×1; neighbours 1 P at 1.54 Å, 1 Ni at 2.08 Å, 2 Li at 2.21 Å
O ×1; neighbours 1 P at 1.52 Å, 1 Fe at 2.11 Å, 2 Li at 2.12 Å
O ×2; neighbours 1 P at 1.54 Å, 1 Fe at 2.00 Å, 2 Li at 2.09–2.12 Å
O ×1; neighbours 1 C at 1.29 Å, 2 Li at 2.13 Å, 1 Fe at 2.18 Å
O ×1; neighbours 1 C at 1.28 Å, 3 Li at 1.97–2.12 Å
O ×1; neighbours 1 C at 1.28 Å, 1 Li at 1.86 Å, 1 Fe at 2.25 Å
Volume 256.9 Å³ per formula unit, formation energy -1325 kcal/mol